Relaxed crystal structures (computed, machine-learned potential, ±3 kJ/mol per atom)

FeN3F6
Space group P1 (No. 1), 10 atoms in the conventional cell
Cell: a = 3.734 Å, b = 5.891 Å, c = 6.837 Å, α = 109.58 °, β = 93.22 °, γ = 99.49 °
Fe ×1 at 0.6847 0.8068 0.9165; neighbours 4 F at 1.77–1.94 Å
N ×1 at 0.4983 0.3596 0.7156; neighbours 1 N at 1.22 Å, 1 F at 1.37 Å
N ×1 at 0.6692 0.6350 0.1894; neighbours 1 F at 1.29 Å
N ×1 at 0.5380 0.2668 0.5316; neighbours 1 N at 1.22 Å, 1 F at 1.36 Å
F ×1 at 0.7800 0.1100 0.1013; neighbours 1 Fe at 1.77 Å
F ×1 at 0.2384 0.2265 0.7882; neighbours 1 N at 1.37 Å
F ×1 at 0.3096 0.0478 0.4328; neighbours 1 N at 1.36 Å
F ×1 at 0.6677 0.8246 0.6617; neighbours 1 Fe at 1.78 Å
F ×1 at 0.3788 0.5218 0.2350; neighbours 1 N at 1.29 Å
F ×1 at 0.1640 0.7246 0.9313; neighbours 2 Fe at 1.94 Å
Volume 138.8 Å³ per formula unit, formation energy -596 kJ/mol

FeN3F6
Space group R3 (No. 146), 30 atoms in the conventional cell
Cell: a = 6.967 Å, c = 11.418 Å
Fe ×3 at 0.0000 0.0000 0.1002; neighbours 1 N at 1.54 Å, 3 F at 1.74 Å
N ×3 at 0.0000 0.0000 0.5128; neighbours 3 F at 1.38 Å
N ×3 at 0.0000 0.0000 0.8112
N ×3 at 0.0000 0.0000 0.2348; neighbours 1 Fe at 1.54 Å
F ×9 at 0.7815 0.6030 0.3798; neighbours 1 Fe at 1.74 Å
F ×9 at 0.7989 0.9285 0.5667; neighbours 1 N at 1.38 Å
Volume 159.8 Å³ per formula unit, formation energy -89 kJ/mol

Fe4P2N3O8F9
Space group P2_1 (No. 4), 52 atoms in the conventional cell
Cell: a = 7.174 Å, b = 14.227 Å, c = 7.474 Å, β = 108.86 °
Fe ×2 at 0.8471 0.6202 0.3191; neighbours 4 F at 1.71–2.07 Å, 2 O at 1.82–1.90 Å
Fe ×2 at 0.1497 0.3814 0.6816; neighbours 4 F at 1.71–1.88 Å, 2 O at 1.77–1.79 Å
Fe ×2 at 0.4760 0.7499 0.9451; neighbours 4 F at 1.91–1.98 Å, 2 O at 1.91–1.94 Å
Fe ×2 at 0.9862 0.7493 0.9561; neighbours 2 O at 1.91 Å, 4 F at 1.92–1.99 Å
P ×2 at 0.1509 0.6009 0.7214; neighbours 4 O at 1.50–1.58 Å
P ×2 at 0.8510 0.3972 0.2771; neighbours 4 O at 1.50–1.62 Å
N ×2 at 0.6776 0.4866 0.7825
N ×2 at 0.3244 0.5114 0.2118
N ×2 at 0.4390 0.7494 0.4553
O ×2 at 0.3534 0.6433 0.7888; neighbours 1 P at 1.50 Å, 1 Fe at 1.94 Å
O ×2 at 0.6568 0.3459 0.2288; neighbours 1 P at 1.51 Å, 1 Fe at 1.91 Å
O ×2 at 0.1653 0.4951 0.7877; neighbours 1 P at 1.58 Å, 1 Fe at 1.79 Å
O ×2 at 0.8270 0.4981 0.2101; neighbours 1 P at 1.51 Å, 1 Fe at 1.90 Å
O ×2 at 0.0832 0.6016 0.5009; neighbours 1 P at 1.56 Å, 1 Fe at 1.82 Å
O ×2 at 0.9201 0.4034 0.5055; neighbours 1 P at 1.62 Å, 1 Fe at 1.77 Å
O ×2 at 0.0029 0.6456 0.7978; neighbours 1 P at 1.50 Å, 1 Fe at 1.92 Å
O ×2 at 0.0053 0.3466 0.2173; neighbours 1 P at 1.50 Å, 1 Fe at 1.91 Å
F ×2 at 0.7217 0.5933 0.4712; neighbours 1 Fe at 1.71 Å
F ×2 at 0.2804 0.4159 0.5385; neighbours 1 Fe at 1.71 Å
F ×2 at 0.8618 0.7594 0.4032; neighbours 2 Fe at 1.84–2.07 Å
F ×2 at 0.9794 0.6595 0.1579; neighbours 2 Fe at 1.85–1.99 Å
F ×2 at 0.0206 0.3420 0.8470; neighbours 2 Fe at 1.86–1.99 Å
F ×2 at 0.2704 0.7516 0.0612; neighbours 2 Fe at 1.93 Å
F ×2 at 0.6146 0.6576 0.1398; neighbours 2 Fe at 1.85–1.97 Å
F ×2 at 0.3848 0.3469 0.8694; neighbours 2 Fe at 1.88–1.98 Å
F ×2 at 0.7039 0.7479 0.8652; neighbours 2 Fe at 1.91 Å
Volume 360.9 Å³ per formula unit, formation energy -3127 kJ/mol

NaFe8F24
Space group P-1 (No. 2), 66 atoms in the conventional cell
Cell: a = 7.543 Å, b = 9.242 Å, c = 14.019 Å, α = 90.01 °, β = 105.34 °, γ = 112.77 °
Na ×2 at 0.0186 0.7598 0.7587; neighbours 10 F at 2.19–2.88 Å
Fe ×2 at 0.8118 0.1870 0.4403; neighbours 6 F at 1.90–1.97 Å
Fe ×2 at 0.5641 0.4364 0.6865; neighbours 6 F at 1.91–1.95 Å
Fe ×2 at 0.6838 0.8130 0.5601; neighbours 6 F at 1.91–1.96 Å
Fe ×2 at 0.3207 0.6875 0.9405; neighbours 6 F at 1.98–2.08 Å
Fe ×2 at 0.4363 0.0677 0.8113; neighbours 6 F at 1.85–1.99 Å
Fe ×2 at 0.9340 0.0669 0.8121; neighbours 6 F at 1.90–1.96 Å
Fe ×2 at 0.0664 0.4359 0.6855; neighbours 6 F at 1.88–1.95 Å
Fe ×2 at 0.1901 0.3113 0.0597; neighbours 6 F at 1.86–2.01 Å
F ×2 at 0.5908 0.6576 0.4481; neighbours 2 Fe at 1.91–1.93 Å
F ×2 at 0.7744 0.9813 0.4819; neighbours 2 Fe at 1.91 Å
F ×2 at 0.9469 0.8008 0.5940; neighbours 2 Fe at 1.96 Å, 1 Na at 2.29 Å
F ×2 at 0.3297 0.9066 0.6939; neighbours 2 Fe at 1.91–1.99 Å, 1 Na at 2.61 Å
F ×2 at 0.5736 0.1766 0.4696; neighbours 2 Fe at 1.91 Å
F ×2 at 0.5173 0.2303 0.7255; neighbours 2 Fe at 1.91–1.94 Å
F ×2 at 0.8065 0.4512 0.6554; neighbours 2 Fe at 1.94 Å, 1 Na at 2.83 Å
F ×2 at 0.6930 0.0550 0.8371; neighbours 2 Fe at 1.90–1.92 Å
F ×2 at 0.9721 0.2823 0.5716; neighbours 2 Fe at 1.90–1.92 Å
F ×2 at 0.9783 0.2680 0.7649; neighbours 2 Fe at 1.91 Å
F ×2 at 0.1429 0.6071 0.6036; neighbours 2 Fe at 1.93–1.95 Å
F ×2 at 0.1528 0.5875 0.7958; neighbours 2 Fe at 1.88–2.08 Å, 1 Na at 2.19 Å
F ×2 at 0.0905 0.1554 0.9443; neighbours 2 Fe at 1.90–1.94 Å
F ×2 at 0.3261 0.4291 0.7143; neighbours 2 Fe at 1.91 Å
F ×2 at 0.2748 0.4745 0.9834; neighbours 2 Fe at 1.86–1.99 Å
F ×2 at 0.6144 0.6457 0.6432; neighbours 2 Fe at 1.93–1.95 Å, 1 Na at 2.82 Å
F ×2 at 0.5618 0.7048 0.9018; neighbours 2 Fe at 1.87–1.98 Å
F ×2 at 0.7796 0.9609 0.6771; neighbours 2 Fe at 1.92–1.96 Å
F ×2 at 0.7311 0.5459 0.8150; neighbours 2 Fe at 1.91–2.01 Å, 1 Na at 2.61 Å
F ×2 at 0.8947 0.8602 0.8538; neighbours 2 Fe at 1.93–2.00 Å, 1 Na at 2.20 Å
F ×2 at 0.1624 0.0614 0.7747; neighbours 2 Fe at 1.95–1.97 Å, 1 Na at 2.55 Å
F ×2 at 0.0657 0.6850 0.9610; neighbours 2 Fe at 1.89–2.01 Å, 1 Na at 2.88 Å
F ×2 at 0.3369 0.8935 0.8814; neighbours 2 Fe at 1.89–2.05 Å, 1 Na at 2.40 Å
F ×2 at 0.5192 0.2168 0.9195; neighbours 2 Fe at 1.85–2.00 Å
Volume 431.6 Å³ per formula unit, formation energy -8257 kJ/mol

NaFeF3
Space group Cmcm (No. 63), 20 atoms in the conventional cell
Cell: a = 3.113 Å, b = 10.096 Å, c = 7.361 Å
Na ×4 at 0.5000 0.2492 0.7500; neighbours 8 F at 2.29–2.57 Å
Fe ×4 at 0.0000 0.0000 0.0000; neighbours 6 F at 2.02–2.08 Å
F ×4 at 0.0000 0.0829 0.7500; neighbours 2 Fe at 2.02 Å, 2 Na at 2.29 Å
F ×8 at 0.5000 0.1300 0.0586; neighbours 2 Fe at 2.08 Å, 3 Na at 2.43–2.57 Å
Volume 57.8 Å³ per formula unit, formation energy -1294 kJ/mol

Na2Fe2F7
Space group Imma (No. 74), 44 atoms in the conventional cell
Cell: a = 7.441 Å, b = 10.228 Å, c = 7.314 Å
Na ×4 at 0.0000 0.5000 0.0000; neighbours 8 F at 2.20–2.89 Å
Na ×4 at 0.2500 0.7500 0.7500; neighbours 8 F at 2.43–2.67 Å
Fe ×4 at 0.5000 0.0000 0.0000; neighbours 6 F at 1.97–2.10 Å
Fe ×4 at 0.7500 0.2500 0.7500; neighbours 6 F at 1.91 Å
F ×8 at 0.5000 0.9023 0.7678; neighbours 1 Fe at 1.97 Å, 3 Na at 2.20–2.43 Å
F ×16 at 0.7194 0.8801 0.0651; neighbours 2 Fe at 1.91–2.10 Å, 2 Na at 2.47–2.67 Å
F ×4 at 0.0000 0.7500 0.1848; neighbours 2 Fe at 1.92 Å, 2 Na at 2.89 Å
Volume 139.2 Å³ per formula unit, formation energy -2913 kJ/mol

* * *

Relaxed crystal structures (±0.9 kcal/mol per atom)

### NaFeF4
Space group P2_1/c (No. 14), 24 atoms in the conventional cell
Cell: a = 7.839 Å, b = 5.279 Å, c = 7.468 Å, β = 101.40 °
Na ×4 at 0.1360 0.7820 0.3881; neighbours 6 F at 2.20–2.62 Å
Fe ×4 at 0.3279 0.2575 0.1995; neighbours 6 F at 1.86–1.96 Å
F ×4 at 0.1885 0.5228 0.6240; neighbours 1 Fe at 1.86 Å, 2 Na at 2.20–2.33 Å
F ×4 at 0.1277 0.0400 0.6862; neighbours 1 Fe at 1.89 Å, 3 Na at 2.24–2.62 Å
F ×4 at 0.3327 0.1416 0.4499; neighbours 2 Fe at 1.95–1.96 Å, 1 Na at 2.43 Å
F ×4 at 0.4609 0.5598 0.2940; neighbours 2 Fe at 1.95 Å
Volume 75.7 Å³ per formula unit, formation energy -383 kcal/mol

---

### Na3FeF6
Space group P2_1/c (No. 14), 20 atoms in the conventional cell
Cell: a = 5.437 Å, b = 5.702 Å, c = 9.512 Å, β = 124.13 °
Na ×4 at 0.2756 0.9397 0.2565; neighbours 7 F at 2.27–2.72 Å
Na ×2 at 0.5000 0.5000 0.5000; neighbours 6 F at 2.20–2.28 Å
Fe ×2 at 0.0000 0.0000 0.5000; neighbours 6 F at 1.92–1.93 Å
F ×4 at 0.2433 0.2796 0.5749; neighbours 1 Fe at 1.93 Å, 3 Na at 2.27–2.50 Å
F ×4 at 0.6585 0.1781 0.4469; neighbours 1 Fe at 1.92 Å, 4 Na at 2.20–2.72 Å
F ×4 at 0.1056 0.9405 0.7274; neighbours 1 Fe at 1.93 Å, 3 Na at 2.27–2.31 Å
Volume 122.0 Å³ per formula unit, formation energy -668 kcal/mol

---

### NaNp3FeF15
Space group P3c1 (No. 158), 80 atoms in the conventional cell
Cell: a = 9.725 Å, c = 13.040 Å
Na ×2 at 0.0000 0.0000 0.4989; neighbours 12 F at 2.58–2.64 Å
Na ×2 at 0.3333 0.6667 0.6621; neighbours 6 F at 2.30–2.35 Å
Np ×6 at 0.6777 0.6002 0.6015; neighbours 9 F at 2.25–2.50 Å
Np ×6 at 0.3243 0.4000 0.3986; neighbours 9 F at 2.26–2.44 Å
Fe ×2 at 0.0000 0.0000 0.7503; neighbours 6 F at 1.92 Å
Fe ×2 at 0.6667 0.3333 0.3502; neighbours 6 F at 2.09–2.11 Å
F ×6 at 0.3103 0.8776 0.7195; neighbours 2 Np at 2.28–2.37 Å, 1 Na at 2.30 Å
F ×6 at 0.6933 0.1506 0.2864; neighbours 1 Fe at 2.09 Å, 2 Np at 2.41–2.50 Å
F ×6 at 0.1872 0.8796 0.5190; neighbours 2 Np at 2.27–2.33 Å, 1 Na at 2.62 Å
F ×6 at 0.8130 0.1197 0.4803; neighbours 2 Np at 2.26–2.33 Å, 1 Na at 2.61 Å
F ×6 at 0.9014 0.8165 0.6626; neighbours 1 Fe at 1.92 Å, 1 Np at 2.28 Å, 1 Na at 2.64 Å
F ×6 at 0.1017 0.1809 0.3394; neighbours 1 Fe at 1.92 Å, 1 Np at 2.28 Å, 1 Na at 2.58 Å
F ×6 at 0.1171 0.5800 0.5492; neighbours 2 Np at 2.29–2.36 Å, 1 Na at 2.35 Å
F ×6 at 0.8681 0.4077 0.4447; neighbours 1 Fe at 2.11 Å, 2 Np at 2.36–2.44 Å
F ×6 at 0.5101 0.3407 0.6328; neighbours 2 Np at 2.25 Å
F ×6 at 0.4912 0.6601 0.3623; neighbours 2 Np at 2.27–2.29 Å
Volume 267.0 Å³ per formula unit, formation energy -1667 kcal/mol

---

### Na3Np6FeF30
Space group P-3c1 (No. 165), 80 atoms in the conventional cell
Cell: a = 9.761 Å, c = 12.817 Å
Na ×4 at 0.3333 0.6667 0.6627; neighbours 6 F at 2.25–2.31 Å
Na ×2 at 0.0000 0.0000 0.5000; neighbours 12 F at 2.56–2.65 Å
Np ×12 at 0.4011 0.0755 0.6019; neighbours 9 F at 2.26–2.37 Å
Fe ×2 at 0.0000 0.0000 0.7500; neighbours 6 F at 1.91 Å
F ×12 at 0.1805 0.0799 0.6602; neighbours 1 Fe at 1.91 Å, 1 Np at 2.30 Å, 1 Na at 2.56 Å
F ×12 at 0.1315 0.4339 0.7168; neighbours 1 Na at 2.25 Å, 2 Np at 2.29–2.37 Å
F ×12 at 0.1193 0.3094 0.5179; neighbours 2 Np at 2.26–2.33 Å, 1 Na at 2.65 Å
F ×12 at 0.5122 0.3404 0.6371; neighbours 2 Np at 2.26–2.29 Å
F ×12 at 0.1187 0.5849 0.5528; neighbours 2 Np at 2.29–2.37 Å, 1 Na at 2.31 Å
Volume 528.8 Å³ per formula unit, formation energy -3383 kcal/mol
Same arrangement of atoms: Na3GaU6F30, Na3FeU6F30, Na3VU6F30, Na3AlU6F30

---

### Na2FePO4F
Space group Pbcn (No. 60), 72 atoms in the conventional cell
Cell: a = 5.167 Å, b = 13.784 Å, c = 11.746 Å
Na ×8 at 0.2650 0.7443 0.3279; neighbours 5 O at 2.33–2.92 Å, 2 F at 2.34–2.49 Å
Na ×8 at 0.2369 0.6249 0.0840; neighbours 5 O at 2.28–2.79 Å, 2 F at 2.30–2.40 Å
Fe ×8 at 0.2279 0.5104 0.3254; neighbours 4 O at 2.03–2.17 Å, 2 F at 2.08–2.15 Å
P ×8 at 0.2021 0.8806 0.0870; neighbours 4 O at 1.52–1.56 Å
O ×8 at 0.2669 0.8870 0.9597; neighbours 1 P at 1.54 Å, 1 Fe at 2.12 Å, 3 Na at 2.39–2.79 Å
O ×8 at 0.2849 0.7832 0.1348; neighbours 1 P at 1.52 Å, 4 Na at 2.28–2.92 Å
O ×8 at 0.9045 0.8944 0.1021; neighbours 1 P at 1.56 Å, 1 Fe at 2.03 Å, 2 Na at 2.37–2.39 Å
O ×8 at 0.3376 0.9646 0.1510; neighbours 1 P at 1.55 Å, 2 Fe at 2.13–2.17 Å, 1 Na at 2.38 Å
F ×4 at 0.0000 0.6237 0.2500; neighbours 2 Fe at 2.15 Å, 4 Na at 2.30–2.34 Å
F ×4 at 0.5000 0.6012 0.2500; neighbours 2 Fe at 2.08 Å, 4 Na at 2.40–2.49 Å
Volume 104.6 Å³ per formula unit, formation energy -514 kcal/mol

---

### NaFeP2O6F2
Space group P2_1/c (No. 14), 48 atoms in the conventional cell
Cell: a = 6.437 Å, b = 14.047 Å, c = 6.468 Å, β = 95.49 °
Na ×4 at 0.1870 0.4208 0.5043; neighbours 1 F at 2.23 Å, 4 O at 2.25–2.47 Å
Fe ×4 at 0.2312 0.6074 0.8593; neighbours 6 O at 1.95–2.08 Å
P ×4 at 0.2741 0.6540 0.3640; neighbours 3 O at 1.49–1.52 Å, 1 F at 1.56 Å
P ×4 at 0.2544 0.3928 0.0234; neighbours 3 O at 1.50 Å, 1 F at 1.56 Å
O ×4 at 0.2411 0.4650 0.8488; neighbours 1 P at 1.51 Å, 1 Fe at 2.00 Å, 1 Na at 2.31 Å
O ×4 at 0.4635 0.3856 0.1474; neighbours 1 P at 1.50 Å, 1 Fe at 1.97 Å
O ×4 at 0.2481 0.6001 0.1632; neighbours 1 P at 1.50 Å, 1 Fe at 1.96 Å
O ×4 at 0.0820 0.3997 0.1649; neighbours 1 P at 1.51 Å, 1 Fe at 2.01 Å, 1 Na at 2.25 Å
O ×4 at 0.2008 0.7546 0.3529; neighbours 1 P at 1.49 Å, 1 Fe at 1.95 Å
O ×4 at 0.1917 0.5958 0.5368; neighbours 1 P at 1.52 Å, 1 Fe at 2.08 Å, 2 Na at 2.44–2.47 Å
F ×4 at 0.4846 0.3404 0.5778; neighbours 1 P at 1.56 Å, 1 Na at 2.23 Å
F ×4 at 0.2184 0.2968 0.9046; neighbours 1 P at 1.56 Å
Volume 145.5 Å³ per formula unit, formation energy -695 kcal/mol